Crystal structures (computed, machine-learned potential, ±0.05 eV/atom)

NaTi2P3O12
Space group P2_1 (No. 4), 72 atoms in the conventional cell
Cell: a = 8.491 Å, b = 8.653 Å, c = 11.873 Å, β = 91.60 °
Na ×2; neighbours 6 O at 2.18–2.67 Å
Na ×2; neighbours 9 O at 2.25–2.88 Å
Ti ×2; neighbours 6 O at 1.86–1.95 Å
Ti ×2; neighbours 6 O at 1.90–1.99 Å
Ti ×2; neighbours 6 O at 1.87–2.01 Å
Ti ×2; neighbours 6 O at 1.88–2.00 Å
P ×2; neighbours 4 O at 1.52 Å
P ×2; neighbours 4 O at 1.52 Å
P ×2; neighbours 4 O at 1.52 Å
P ×2; neighbours 4 O at 1.52 Å
P ×2; neighbours 4 O at 1.52–1.54 Å
P ×2; neighbours 4 O at 1.52 Å
O ×2; neighbours 1 P at 1.52 Å, 1 Ti at 1.87 Å
O ×2; neighbours 1 P at 1.53 Å, 1 Ti at 1.98 Å, 1 Na at 2.49 Å
O ×2; neighbours 1 P at 1.52 Å, 1 Ti at 1.90 Å, 1 Na at 2.81 Å
O ×2; neighbours 1 P at 1.53 Å, 1 Ti at 1.95 Å, 1 Na at 2.21 Å
O ×2; neighbours 1 P at 1.52 Å, 1 Ti at 1.96 Å
O ×2; neighbours 1 P at 1.52 Å, 1 Ti at 1.89 Å
O ×2; neighbours 1 P at 1.53 Å, 1 Ti at 1.94 Å, 1 Na at 2.23 Å
O ×2; neighbours 1 P at 1.52 Å, 1 Ti at 1.95 Å
O ×2; neighbours 1 P at 1.54 Å, 1 Ti at 1.95 Å, 1 Na at 2.67 Å
O ×2; neighbours 1 P at 1.53 Å, 1 Ti at 1.95 Å, 1 Na at 2.46 Å
O ×2; neighbours 1 P at 1.52 Å, 1 Ti at 1.90 Å
O ×2; neighbours 1 P at 1.53 Å, 1 Ti at 1.95 Å, 1 Na at 2.18 Å
O ×2; neighbours 1 P at 1.53 Å, 1 Ti at 1.86 Å
O ×2; neighbours 1 P at 1.53 Å, 1 Ti at 1.99 Å, 1 Na at 2.43 Å
O ×2; neighbours 1 P at 1.53 Å, 1 Ti at 1.89 Å, 1 Na at 2.88 Å
O ×2; neighbours 1 P at 1.52 Å, 1 Ti at 1.95 Å, 1 Na at 2.53 Å
O ×2; neighbours 1 P at 1.53 Å, 1 Ti at 2.00 Å, 1 Na at 2.25 Å
O ×2; neighbours 1 P at 1.53 Å, 1 Ti at 1.87 Å
O ×2; neighbours 1 P at 1.52 Å, 1 Ti at 1.99 Å, 1 Na at 2.34 Å
O ×2; neighbours 1 P at 1.54 Å, 1 Ti at 1.90 Å
O ×2; neighbours 1 P at 1.54 Å, 1 Ti at 1.88 Å
O ×2; neighbours 1 P at 1.52 Å, 1 Ti at 2.01 Å, 1 Na at 2.36 Å
O ×2; neighbours 1 P at 1.53 Å, 1 Ti at 1.94 Å, 1 Na at 2.31 Å
O ×2; neighbours 1 P at 1.53 Å, 1 Ti at 1.94 Å, 1 Na at 2.82 Å
Volume 218.0 Å³ per formula unit, formation energy -2.796 eV/atom

Li7Mn2P7O24
Space group P-1 (No. 2), 80 atoms in the conventional cell
Cell: a = 4.941 Å, b = 12.703 Å, c = 14.186 Å, α = 77.39 °, β = 89.46 °, γ = 89.13 °
Li ×2; neighbours 4 O at 1.97–2.14 Å
Li ×2; neighbours 4 O at 1.95–2.20 Å
Li ×2; neighbours 4 O at 2.01–2.08 Å
Li ×2; neighbours 4 O at 1.99–2.27 Å
Li ×2; neighbours 5 O at 1.93–2.43 Å
Li ×2; neighbours 3 O at 1.80–2.09 Å
Li ×2; neighbours 5 O at 1.96–2.43 Å
Mn ×2; neighbours 6 O at 1.87–2.48 Å
Mn ×2; neighbours 6 O at 1.88–2.35 Å
P ×2; neighbours 4 O at 1.49–1.59 Å
P ×2; neighbours 4 O at 1.49–1.58 Å
P ×2; neighbours 4 O at 1.50–1.59 Å
P ×2; neighbours 4 O at 1.50–1.61 Å
P ×2; neighbours 4 O at 1.50–1.62 Å
P ×2; neighbours 4 O at 1.46–1.58 Å
P ×2; neighbours 4 O at 1.49–1.57 Å
O ×2; neighbours 1 P at 1.49 Å, 2 Li at 1.98–2.06 Å
O ×2; neighbours 1 P at 1.49 Å, 2 Li at 2.01–2.14 Å
O ×2; neighbours 2 P at 1.58 Å
O ×2; neighbours 1 P at 1.49 Å, 3 Li at 1.97–2.27 Å
O ×2; neighbours 2 P at 1.59 Å
O ×2; neighbours 1 P at 1.50 Å, 3 Li at 2.02–2.20 Å
O ×2; neighbours 1 P at 1.53 Å, 1 Mn at 1.90 Å
O ×2; neighbours 1 P at 1.50 Å, 2 Li at 1.95–2.01 Å
O ×2; neighbours 1 P at 1.52 Å, 1 Mn at 1.96 Å, 1 Li at 2.19 Å
O ×2; neighbours 1 P at 1.53 Å, 1 Mn at 1.92 Å
O ×2; neighbours 1 P at 1.50 Å, 2 Li at 1.99–2.09 Å
O ×2; neighbours 1 P at 1.53 Å, 1 Li at 2.02 Å, 1 Mn at 2.15 Å
O ×2; neighbours 1 P at 1.50 Å, 1 Mn at 1.88 Å
O ×2; neighbours 1 P at 1.52 Å, 1 Li at 2.01 Å, 1 Mn at 2.35 Å
O ×2; neighbours 2 P at 1.58–1.61 Å
O ×2; neighbours 2 P at 1.57–1.62 Å
O ×2; neighbours 1 P at 1.55 Å, 1 Mn at 1.94 Å, 2 Li at 2.09–2.16 Å
O ×2; neighbours 1 P at 1.52 Å, 2 Li at 1.94 Å, 1 Mn at 2.48 Å
O ×2; neighbours 1 P at 1.54 Å, 1 Mn at 1.87 Å, 2 Li at 2.43 Å
O ×2; neighbours 1 P at 1.54 Å, 1 Mn at 1.89 Å, 1 Li at 2.09 Å
O ×2; neighbours 1 P at 1.51 Å, 1 Li at 1.93 Å, 1 Mn at 2.21 Å
O ×2; neighbours 1 P at 1.54 Å, 1 Mn at 1.96 Å, 1 Li at 2.11 Å
O ×2; neighbours 1 P at 1.46 Å, 1 Li at 1.80 Å
O ×2; neighbours 1 P at 1.49 Å, 2 Li at 1.93–2.04 Å
Volume 434.4 Å³ per formula unit, formation energy -2.500 eV/atom

V4SiSb2
Space group I4/mcm (No. 140), 28 atoms in the conventional cell
Cell: a = 9.844 Å, c = 4.669 Å
V ×16; neighbours 2 Si at 2.48 Å, 4 Sb at 2.69–2.83 Å, 7 V at 2.87–3.10 Å
Si ×4; neighbours 2 Si at 2.33 Å, 8 V at 2.48 Å
Sb ×8; neighbours 8 V at 2.69–2.83 Å
Volume 113.1 Å³ per formula unit, formation energy -0.367 eV/atom
Same arrangement of atoms: Ti4NiBi2, Ti4FeBi2, Ti4CrBi2, Ti4MnBi2

---

Na3CaZrP3O12
Space group Cc (No. 9), 240 atoms in the conventional cell
Cell: a = 15.688 Å, b = 9.001 Å, c = 22.016 Å, β = 90.53 °
Na ×4 at 0.9997 0.9851 0.5085; neighbours 6 O at 2.23–2.64 Å
Na ×4 at 0.6662 0.9943 0.1755; neighbours 6 O at 2.51–2.64 Å
Na ×4 at 0.8302 0.4988 0.8317; neighbours 6 O at 2.38–2.58 Å
Na ×4 at 0.8263 0.1451 0.7781; neighbours 6 O at 2.24–2.81 Å
Na ×4 at 0.5078 0.1508 0.7580; neighbours 7 O at 2.30–2.82 Å
Na ×4 at 0.8512 0.1865 0.4115; neighbours 7 O at 2.36–2.69 Å
Na ×4 at 0.6666 0.6707 0.4192; neighbours 8 O at 2.31–2.98 Å
Na ×4 at 0.5094 0.1900 0.0792; neighbours 8 O at 2.27–3.03 Å
Na ×4 at 0.8349 0.1330 0.0931; neighbours 7 O at 2.35–2.66 Å
Ca ×4 at 0.5071 0.4906 0.6509; neighbours 6 O at 2.21–2.40 Å
Ca ×4 at 0.6605 0.0462 0.3226; neighbours 6 O at 2.21–2.46 Å
Ca ×4 at 0.8333 0.4961 0.9752; neighbours 6 O at 2.17–2.41 Å
Zr ×4 at 0.5157 0.4771 0.3549; neighbours 7 O at 2.05–2.30 Å
Zr ×4 at 0.6666 0.9908 0.0189; neighbours 6 O at 2.05–2.16 Å
Zr ×4 at 0.8311 0.4998 0.6814; neighbours 6 O at 2.04–2.17 Å
P ×4 at 0.8567 0.8391 0.7518; neighbours 4 O at 1.51–1.57 Å
P ×4 at 0.6555 0.3439 0.7571; neighbours 4 O at 1.51–1.58 Å
P ×4 at 0.9901 0.2956 0.7394; neighbours 4 O at 1.50–1.57 Å
P ×4 at 0.5185 0.8437 0.4131; neighbours 4 O at 1.50–1.59 Å
P ×4 at 0.8215 0.8708 0.4193; neighbours 4 O at 1.51–1.57 Å
P ×4 at 0.6548 0.3187 0.4156; neighbours 4 O at 1.51–1.55 Å
P ×4 at 0.6859 0.3425 0.0750; neighbours 4 O at 1.50–1.57 Å
P ×4 at 0.9838 0.3683 0.0877; neighbours 4 O at 1.50–1.56 Å
P ×4 at 0.8303 0.8000 0.0741; neighbours 4 O at 1.50–1.56 Å
O ×4 at 0.8885 0.9004 0.6922; neighbours 1 P at 1.51 Å, 1 Ca at 2.23 Å, 1 Na at 2.35 Å
O ×4 at 0.5856 0.3445 0.7098; neighbours 1 P at 1.51 Å, 1 Ca at 2.21 Å, 1 Na at 2.38 Å
O ×4 at 0.5044 0.7330 0.6774; neighbours 1 P at 1.50 Å, 1 Ca at 2.26 Å, 1 Na at 2.27 Å
O ×4 at 0.6181 0.5873 0.3170; neighbours 1 P at 1.58 Å, 1 Zr at 2.07 Å, 1 Na at 2.49 Å
O ×4 at 0.9182 0.1153 0.3055; neighbours 1 P at 1.57 Å, 1 Zr at 2.24 Å, 3 Na at 2.65–2.81 Å
O ×4 at 0.9816 0.8366 0.2854; neighbours 1 P at 1.57 Å, 1 Zr at 2.05 Å, 1 Na at 2.45 Å
O ×4 at 0.5710 0.8797 0.3584; neighbours 1 P at 1.50 Å, 1 Ca at 2.21 Å, 2 Na at 2.43–2.75 Å
O ×4 at 0.7777 0.9675 0.3724; neighbours 1 P at 1.51 Å, 1 Ca at 2.25 Å, 2 Na at 2.44 Å
O ×4 at 0.6062 0.2753 0.3573; neighbours 1 P at 1.54 Å, 1 Zr at 2.30 Å, 1 Ca at 2.36 Å
O ×4 at 0.7819 0.0851 0.9818; neighbours 1 P at 1.57 Å, 1 Zr at 2.16 Å, 1 Na at 2.62 Å
O ×4 at 0.5742 0.1146 0.9712; neighbours 1 P at 1.59 Å, 1 Zr at 2.10 Å, 2 Na at 2.68 Å
O ×4 at 0.6563 0.8166 0.9594; neighbours 1 P at 1.55 Å, 1 Zr at 2.05 Å
O ×4 at 0.7232 0.3784 0.0144; neighbours 1 P at 1.50 Å, 1 Ca at 2.21 Å, 1 Na at 2.31 Å
O ×4 at 0.9344 0.4542 0.0408; neighbours 1 P at 1.50 Å, 1 Ca at 2.17 Å, 1 Na at 2.57 Å
O ×4 at 0.8258 0.7302 0.0122; neighbours 1 P at 1.50 Å, 1 Ca at 2.26 Å, 1 Na at 2.38 Å
O ×4 at 0.9494 0.5827 0.6511; neighbours 1 P at 1.56 Å, 1 Zr at 2.11 Å, 1 Na at 2.59 Å
O ×4 at 0.7529 0.6221 0.6262; neighbours 1 P at 1.57 Å, 1 Zr at 2.04 Å, 1 Na at 2.66 Å
O ×4 at 0.8282 0.3211 0.6247; neighbours 1 P at 1.56 Å, 1 Zr at 2.04 Å, 1 Na at 3.03 Å
O ×4 at 0.9778 0.7983 0.5804; neighbours 1 P at 1.51 Å, 2 Na at 2.34 Å, 1 Ca at 2.37 Å
O ×4 at 0.6008 0.5844 0.5839; neighbours 1 P at 1.50 Å, 1 Ca at 2.26 Å, 2 Na at 2.45–2.49 Å
O ×4 at 0.9097 0.1040 0.5802; neighbours 1 P at 1.52 Å, 3 Na at 2.38–2.45 Å, 1 Ca at 2.40 Å
O ×4 at 0.5058 0.6727 0.4163; neighbours 1 P at 1.55 Å, 1 Zr at 2.23 Å, 3 Na at 2.43–2.64 Å
O ×4 at 0.9182 0.9115 0.4184; neighbours 1 P at 1.56 Å, 1 Zr at 2.16 Å, 2 Na at 2.44–2.69 Å
O ×4 at 0.5975 0.4460 0.4375; neighbours 1 P at 1.54 Å, 2 Na at 2.23–2.33 Å, 1 Zr at 2.23 Å
O ×4 at 0.6862 0.8145 0.2666; neighbours 1 P at 1.52 Å, 3 Na at 2.24–2.82 Å, 1 Ca at 2.46 Å
O ×4 at 0.7668 0.1054 0.2606; neighbours 1 P at 1.51 Å, 1 Ca at 2.23 Å, 2 Na at 2.47–2.64 Å
O ×4 at 0.5571 0.0891 0.2544; neighbours 1 P at 1.51 Å, 1 Ca at 2.23 Å, 2 Na at 2.30–2.59 Å
O ×4 at 0.6742 0.1702 0.0803; neighbours 1 P at 1.57 Å, 1 Zr at 2.11 Å, 3 Na at 2.56–2.63 Å
O ×4 at 0.5784 0.9221 0.0841; neighbours 1 P at 1.56 Å, 1 Zr at 2.10 Å, 2 Na at 2.51–2.64 Å
O ×4 at 0.7507 0.9008 0.0841; neighbours 1 P at 1.56 Å, 1 Zr at 2.10 Å, 2 Na at 2.48–2.56 Å
O ×4 at 0.8109 0.2939 0.9057; neighbours 1 P at 1.52 Å, 2 Na at 2.31–2.48 Å, 1 Ca at 2.40 Å
O ×4 at 0.9319 0.5833 0.9107; neighbours 1 P at 1.51 Å, 1 Ca at 2.25 Å, 2 Na at 2.43–2.47 Å
O ×4 at 0.7446 0.6290 0.9033; neighbours 1 P at 1.51 Å, 3 Na at 2.36–2.98 Å, 1 Ca at 2.41 Å
O ×4 at 0.8574 0.6659 0.7505; neighbours 1 P at 1.56 Å, 1 Zr at 2.17 Å, 2 Na at 2.37 Å
O ×4 at 0.7325 0.4424 0.7397; neighbours 1 P at 1.55 Å, 1 Zr at 2.08 Å, 1 Na at 2.58 Å
O ×4 at 0.9001 0.3691 0.7448; neighbours 1 P at 1.56 Å, 1 Zr at 2.11 Å, 2 Na at 2.44–2.50 Å
Volume 259.1 Å³ per formula unit, formation energy −2.887 eV/atom

---

AlO3
Space group Ima2 (No. 46), 16 atoms in the conventional cell
Cell: a = 7.193 Å, b = 3.909 Å, c = 5.852 Å
Al ×4 at 0.0000 0.5000 0.9747; neighbours 6 O at 1.84–1.89 Å
O ×8 at 0.0582 0.8408 0.7686; neighbours 1 O at 1.50 Å, 2 Al at 1.84–1.88 Å
O ×4 at 0.2500 0.1466 0.4883; neighbours 2 Al at 1.89 Å
Volume 41.1 Å³ per formula unit, formation energy −1.487 eV/atom

---

Mg2Co12P7
Space group P-6 (No. 174), 21 atoms in the conventional cell
Cell: a = 8.943 Å, c = 3.463 Å
Mg ×1 at 0.0000 0.0000 0.0000; neighbours 6 P at 2.76 Å, 12 Co at 2.85–3.19 Å, 2 Mg at 3.46 Å
Mg ×1 at 0.3333 0.6667 0.5000; neighbours 6 P at 2.75 Å, 12 Co at 2.83–3.33 Å, 2 Mg at 3.46 Å
Co ×3 at 0.0497 0.7749 0.5000; neighbours 4 P at 2.18–2.28 Å, 5 Co at 2.52–2.62 Å, 3 Mg at 2.85–3.13 Å
Co ×3 at 0.9041 0.4370 0.5000; neighbours 5 P at 2.25–2.53 Å, 9 Co at 2.62–3.19 Å, 1 Mg at 3.33 Å
Co ×3 at 0.3916 0.2134 0.0000; neighbours 4 P at 2.14–2.22 Å, 7 Co at 2.52–2.65 Å, 1 Mg at 3.04 Å
Co ×3 at 0.6021 0.7099 0.0000; neighbours 4 P at 2.18–2.29 Å, 5 Co at 2.54–2.66 Å, 3 Mg at 2.83–3.19 Å
P ×3 at 0.2592 0.0422 0.5000; neighbours 7 Co at 2.18–2.29 Å, 2 Mg at 2.76 Å
P ×3 at 0.3759 0.4515 0.0000; neighbours 7 Co at 2.18–2.36 Å, 2 Mg at 2.75 Å
P ×1 at 0.6667 0.3333 0.0000; neighbours 9 Co at 2.14–2.53 Å
Volume 239.9 Å³ per formula unit, formation energy −0.617 eV/atom
Same arrangement of atoms: Lu2Ni12P7, Er2Ni12As7, Sc2Co12P7, Lu2Ni12As7

---

Li2InPb
Space group Fm-3m (No. 225), 16 atoms in the conventional cell
Cell: a = 6.824 Å
Li ×8 at 0.7500 0.7500 0.7500; neighbours 4 In at 2.96 Å, 4 Pb at 2.96 Å
In ×4 at 0.5000 0.5000 0.0000; neighbours 8 Li at 2.96 Å, 6 Pb at 3.41 Å
Pb ×4 at 0.5000 0.5000 0.5000; neighbours 8 Li at 2.96 Å, 6 In at 3.41 Å
Volume 79.5 Å³ per formula unit, formation energy −0.297 eV/atom
Same arrangement of atoms: PmDyTl2, PrErZn2, YbAu2Sn, Mg2TmSc